Mixtures of solids and their lowest-energy products at 0 K (calculated, from a machine-learned potential)

HgCl2 + MoCl4: no products of lower energy found
Dy2O3 + 2 Lu = 2 Dy + Lu2O3   −46 ± 13 kJ/mol
USe3 + Dy2Se3: no products of lower energy found
TbI3 + ZrI4: no products of lower energy found
6 PI3 + 9 Co = 2 I2 + 7 CoI2 + 2 CoP3   −875 ± 60 kJ/mol
Ce2S3 + 3 Y2S3 = 2 CeY3S6   −29 ± 40 kJ/mol
MgCl2 + Hg2Cl2: no products of lower energy found
MgSe + La = Mg + LaSe   −133 ± 11 kJ/mol
GeF4 + PdF4: no products of lower energy found
ErCl3 + Cd: no products of lower energy found


HgCl2 + 2 Cs ⟶ Hg + 2 CsCl
Formation energies (eV): HgCl2 -2.38; Cs 0.00; Hg 0.00; CsCl -4.60.
ΔE = 1×(0.00) + 2×(-4.60) − 1×(-2.38) − 2×(0.00) = -6.82 ± 0.1 eV

Pr2Se3 + 2 P2Se5 ⟶ 5 Se + 4 PSe + 2 PrSe2
Formation energies (eV): Pr2Se3 -11.07; P2Se5 -0.27; Se 0.00; PSe -0.18; PrSe2 -5.78.
ΔE = 5×(0.00) + 4×(-0.18) + 2×(-5.78) − 1×(-11.07) − 2×(-0.27) = -0.67 ± 0.7 eV

PdI2 + ZnI2: no products of lower energy found

RhCl3 + BaCl2: no products of lower energy found

Bi2O3 + 2 Fe ⟶ 2 Bi + Fe2O3
Formation energies (eV): Bi2O3 -5.924; Fe 0.000; Bi 0.000; Fe2O3 -8.605.
ΔE = 2×(0.000) + 1×(-8.605) − 1×(-5.924) − 2×(0.000) ≈ -2.68 ± 0.14 eV

Yb2S3 + MoS2: no products of lower energy found


Relaxed crystal structures (±0.05 eV/atom)

K2HgCr2Cl2O7
Space group P2_1/c (No. 14), 56 atoms in the conventional cell
Cell: a = 8.140 Å, b = 10.275 Å, c = 14.452 Å, β = 122.32 °
K ×4 at 0.3803 0.1559 0.6323; neighbours 8 O at 2.72–3.54 Å, 2 Cl at 3.31–3.38 Å
K ×4 at 0.0926 0.8184 0.3431; neighbours 7 O at 2.70–3.20 Å, 2 Cl at 3.17–3.20 Å
Cr ×4 at 0.8440 0.1642 0.3871; neighbours 4 O at 1.61–1.78 Å
Cr ×4 at 0.5643 0.8401 0.6092; neighbours 4 O at 1.61–1.78 Å
Hg ×2 at 0.5000 0.5000 0.5000; neighbours 4 Cl at 2.35–3.00 Å, 2 O at 2.59 Å
Hg ×2 at 0.0000 0.0000 0.0000; neighbours 4 Cl at 2.34–3.01 Å, 2 O at 2.64 Å
Cl ×4 at 0.5639 0.5178 0.3597; neighbours 2 Hg at 2.35–3.01 Å, 2 K at 3.31–3.38 Å
Cl ×4 at 0.9352 0.0126 0.1395; neighbours 2 Hg at 2.34–3.00 Å, 2 K at 3.17–3.20 Å
O ×4 at 0.6978 0.7573 0.7199; neighbours 1 Cr at 1.61 Å, 2 K at 2.74–2.83 Å
O ×4 at 0.5050 0.7518 0.5013; neighbours 1 Cr at 1.64 Å, 1 Hg at 2.59 Å, 2 K at 2.72–2.96 Å
O ×4 at 0.9981 0.7436 0.0018; neighbours 1 Cr at 1.64 Å, 1 Hg at 2.64 Å, 2 K at 2.77–2.86 Å
O ×4 at 0.3456 0.8929 0.5971; neighbours 2 Cr at 1.78 Å, 2 K at 2.74–3.20 Å
O ×4 at 0.3252 0.0298 0.3893; neighbours 1 Cr at 1.61 Å, 3 K at 2.72–3.54 Å
O ×4 at 0.0581 0.5362 0.1271; neighbours 1 Cr at 1.61 Å, 2 K at 2.70–3.25 Å
O ×4 at 0.7593 0.2416 0.7820; neighbours 1 Cr at 1.61 Å, 2 K at 2.72–2.80 Å
Volume 255.4 Å³ per formula unit, formation energy -1.689 eV/atom

Mg2Zn3Al4
Space group C2/m (No. 12), 36 atoms in the conventional cell
Cell: a = 9.466 Å, b = 5.479 Å, c = 12.937 Å, β = 105.46 °
Mg ×4 at 0.8015 0.5000 0.4416; neighbours 8 Al at 2.99–3.19 Å, 2 Mg at 3.40 Å
Mg ×4 at 0.6460 0.0000 0.9437; neighbours 9 Zn at 2.95–3.20 Å, 3 Al at 3.23 Å, 3 Mg at 3.45 Å
Al ×2 at 0.5000 0.5000 0.0000; neighbours 6 Zn at 2.58 Å, 6 Mg at 3.23 Å
Al ×2 at 0.0000 0.0000 0.5000; neighbours 6 Al at 2.67 Å, 2 Mg at 3.14 Å
Al ×8 at 0.9999 0.2590 0.3241; neighbours 5 Al at 2.64–2.84 Å, 2 Zn at 2.65–2.75 Å, 2 Mg at 3.02–3.19 Å
Al ×4 at 0.2533 0.5000 0.3412; neighbours 3 Zn at 2.63–2.95 Å, 5 Al at 2.67–2.79 Å, 3 Mg at 2.99–3.01 Å
Zn ×8 at 0.8561 0.7554 0.8344; neighbours 3 Al at 2.59–2.75 Å, 4 Zn at 2.61–2.88 Å, 3 Mg at 3.04–3.20 Å
Zn ×4 at 0.6294 0.5000 0.8480; neighbours 4 Al at 2.58–2.95 Å, 4 Zn at 2.61–2.88 Å, 3 Mg at 2.95–2.99 Å
Volume 161.7 Å³ per formula unit, formation energy 0.045 eV/atom

Cs2Pd3USe6
Space group Fmmm (No. 69), 96 atoms in the conventional cell
Cell: a = 10.047 Å, b = 15.539 Å, c = 17.470 Å
Cs ×8 at 0.7500 0.2500 0.2500; neighbours 8 Se at 3.46 Å
Cs ×8 at 0.0000 0.7999 0.5000; neighbours 10 Se at 3.78–3.93 Å
U ×8 at 0.5000 0.0000 0.3327; neighbours 6 Se at 2.83–2.86 Å
Pd ×16 at 0.8371 0.0000 0.3421; neighbours 4 Se at 2.45–2.47 Å
Pd ×8 at 0.1730 0.0000 0.0000; neighbours 4 Se at 2.45 Å
Se ×16 at 0.5000 0.1077 0.2001; neighbours 2 Pd at 2.45 Å, 1 U at 2.86 Å, 3 Cs at 3.46–3.78 Å
Se ×32 at 0.6910 0.1101 0.4002; neighbours 2 Pd at 2.45–2.47 Å, 1 U at 2.83 Å, 3 Cs at 3.46–3.93 Å
Volume 340.9 Å³ per formula unit, formation energy -1.062 eV/atom